## Polymorphs of Sr2MgGaSbO6 (calculated, ±1.7 kcal/mol)

1) P1, 169.3 Å³ per formula unit, energy above the lowest 12.5 kcal/mol
   Sr: 6 O at 2.37–3.05 Å
   Mg: 6 O at 2.01–2.35 Å
   Ga: 4 O at 1.82–1.93 Å
   Sb: 4 O at 1.94–2.30 Å
   O: 0 to 1 Ga at 1.82–1.93 Å, 1 Mg at 2.01–2.35 Å, 0 to 1 Sb at 1.94–2.30 Å, 2 Sr at 2.37–3.05 Å
2) P1, 174.9 Å³ per formula unit, energy above the lowest 0.0 kcal/mol
   Sr: 6 O at 2.46–2.76 Å
   Mg: 5 O at 2.00–2.26 Å
   Ga: 4 O at 1.83–1.87 Å
   Sb: 3 O at 1.96–1.99 Å
   O: 0 to 1 Ga at 1.83–1.87 Å, 0 to 1 Mg at 2.00–2.26 Å, 2 Sr at 2.46–2.76 Å, 0 to 1 Sb at 1.96–1.99 Å